## Polymorphs of CrVO4 (calculated, from a machine-learned potential, ±0.9 kcal/mol)

1) Cmcm, 68.3 Å³ per formula unit, relative energy 0.0 kcal/mol
   V: 4 O at 1.65–1.80 Å
   Cr: 6 O at 1.96–1.99 Å
   O: 1 V at 1.65–1.80 Å, 1 to 2 Cr at 1.96–1.99 Å

2) Imma, 60.3 Å³ per formula unit, relative energy 5.1 kcal/mol
   V: 6 O at 1.68–2.34 Å
   Cr: 6 O at 1.96–1.99 Å
   O: 1 to 2 V at 1.68–2.34 Å, 1 to 2 Cr at 1.96–1.99 Å

3) C2/m, 70.1 Å³ per formula unit, relative energy 1.9 kcal/mol
   V: 4 O at 1.66–1.87 Å
   Cr: 6 O at 1.91–2.04 Å
   O: 1 V at 1.66–1.87 Å, 1 to 3 Cr at 1.91–2.04 Å


## Polymorphs of CrVP2O8F2 (±7 meV/atom)

a) P-1, 160.2 Å³ per formula unit, relative energy 0 meV/atom; a = 4.985 Å, b = 5.120 Å, c = 7.157 Å, α = 110.4 °, β = 107.6 °, γ = 93.7 °
   V: 4 O at 1.80–1.83 Å, 2 F at 1.88 Å
   Cr: 4 O at 1.94 Å, 2 F at 1.94 Å
   P: 4 O at 1.50–1.56 Å
   O: 1 P at 1.50–1.56 Å, 0 to 1 V at 1.80–1.83 Å, 0 to 1 Cr at 1.94 Å
   F: 1 V at 1.88 Å, 1 Cr at 1.94 Å

b) P1, 186.1 Å³ per formula unit, relative energy 378 meV/atom; a = 5.127 Å, b = 5.708 Å, c = 7.174 Å, α = 70.8 °, β = 70.4 °, γ = 87.9 °
   V: 4 O at 1.87–1.92 Å, 2 F at 1.91 Å
   Cr: 3 O at 1.87–1.94 Å, 2 F at 1.93 Å
   P: 3 O at 1.50–1.55 Å, 1 P at 2.17 Å
   O: 0 to 1 O at 1.27 Å, 0 to 1 P at 1.50–1.55 Å, 0 to 1 Cr at 1.87–1.94 Å, 0 to 1 V at 1.87–1.92 Å
   F: 1 V at 1.91 Å, 1 Cr at 1.93 Å


## Polymorphs of CrW2O8

a) P2/c, 122.6 Å³ per formula unit, energy above the lowest 0 meV/atom; a = 4.828 Å, b = 5.670 Å, c = 10.166 Å, β = 118.2 °
   Cr (0.000, 0.333, 0.250): 6 O at 1.85–1.96 Å
   W (0.224, 0.183, 0.985): 6 O at 1.77–2.22 Å
   O (0.792, 0.343, 0.362): 1 W at 1.83 Å, 1 Cr at 1.85 Å
   O (0.305, 0.892, 0.889): 1 Cr at 1.96 Å, 2 W at 2.04–2.06 Å
   O (0.258, 0.587, 0.375): 1 W at 1.77 Å, 1 Cr at 1.94 Å
   O (0.818, 0.883, 0.385): 2 W at 1.77–2.22 Å

b) P-1, 139.6 Å³ per formula unit, energy above the lowest 18 meV/atom; a = 4.822 Å, b = 5.004 Å, c = 6.406 Å, α = 69.2 °, β = 89.6 °, γ = 75.9 °
   Cr (0.500, 0.000, 0.000): 6 O at 1.85–1.95 Å
   W (0.765, 0.530, 0.808): 6 O at 1.69–2.46 Å
   O (0.851, 0.745, 0.560): 1 W at 1.69 Å
   O (0.624, 0.263, 0.742): 1 W at 1.81 Å, 1 Cr at 1.91 Å
   O (0.870, 0.717, 0.033): 2 W at 1.93–2.10 Å, 1 Cr at 1.95 Å
   O (0.593, 0.224, 0.152): 1 Cr at 1.85 Å, 2 W at 1.93–2.46 Å


## Polymorphs of Cs

A) Fmm2, 113.5 Å³ per formula unit, relative energy 10 meV/atom; a = 26.498 Å, b = 26.521 Å, c = 18.741 Å
   Cs: 12 to 16 Cs at 4.90–6.06 Å
B) P1, 112.8 Å³ per formula unit, relative energy 13 meV/atom; a = 13.115 Å, b = 13.117 Å, c = 13.117 Å, α = 90.0 °, β = 90.0 °, γ = 90.0 °
   Cs: 12 Cs at 4.92–5.57 Å
C) C2/m, 116.1 Å³ per formula unit, relative energy 1 meV/atom; a = 9.412 Å, b = 5.474 Å, c = 5.504 Å, β = 125.1 °
   Cs: 12 Cs at 5.44–5.50 Å
D) Cm, 111.2 Å³ per formula unit, relative energy 1 meV/atom; a = 9.346 Å, b = 5.399 Å, c = 17.637 Å, β = 90.0 °
   Cs: 12 Cs at 5.38–5.41 Å
E) P-1, 115.5 Å³ per formula unit, relative energy 1 meV/atom; a = 5.405 Å, b = 5.431 Å, c = 5.464 Å, α = 60.5 °, β = 60.9 °, γ = 61.0 °
   Cs: 12 Cs at 5.41–5.51 Å
F) I4/mmm, 107.9 Å³ per formula unit, relative energy 0 meV/atom; a = 6.064 Å, c = 5.867 Å
   Cs: 14 Cs at 5.20–6.06 Å


## Polymorphs of Cs2AgF4

1) I4/mmm, 144.7 Å³ per formula unit, relative energy 26 meV/atom; a = 4.552 Å, c = 13.968 Å
   Cs (0.500, 0.500, 0.858): 9 F at 2.96–3.22 Å
   Ag (0.000, 0.000, 0.000): 6 F at 2.05–2.28 Å
   F (0.500, 0.000, 0.500): 2 Ag at 2.28 Å, 4 Cs at 3.02 Å
   F (0.000, 0.000, 0.854): 1 Ag at 2.05 Å, 5 Cs at 2.96–3.22 Å
2) Cmce, 145.7 Å³ per formula unit, relative energy 0 meV/atom; a = 14.126 Å, b = 6.424 Å, c = 6.423 Å
   Cs (0.857, 0.500, 0.000): 9 F at 2.94–3.21 Å
   Ag (0.500, 0.500, 0.000): 6 F at 2.07–2.48 Å
   F (0.649, 0.500, 0.000): 1 Ag at 2.10 Å, 5 Cs at 2.94–3.21 Å
   F (0.500, 0.273, 0.773): 2 Ag at 2.07–2.48 Å, 4 Cs at 3.05 Å


## Polymorphs of Cs2Ba2O3

1) P2_1/c, 184.4 Å³ per formula unit, relative energy 19 meV/atom
   Cs: 4 O at 2.97–3.04 Å
   Ba: 5 O at 2.50–2.99 Å
   O: 4 Ba at 2.57–2.73 Å, 2 Cs at 2.99 Å
   O: 3 Ba at 2.50–2.99 Å, 3 Cs at 2.97–3.04 Å

2) P2_1/c, 190.3 Å³ per formula unit, relative energy 0 meV/atom
   Cs: 6 O at 2.94–4.05 Å
   Ba: 4 O at 2.48–2.60 Å
   O: 2 Ba at 2.48 Å, 4 Cs at 3.04 Å
   O: 3 Ba at 2.54–2.60 Å, 4 Cs at 2.94–4.05 Å